## Crystal structures (computed, ±1.2 kcal/mol per atom)

### LaTmIr2Ge4
Space group Immm (No. 71), 32 atoms in the conventional cell
Cell: a = 4.315 Å, b = 8.776 Å, c = 16.121 Å
La ×4 at 0.5000 0.2568 0.0000
Tm ×4 at 0.5000 0.5000 0.7933
Ge ×8 at 0.0000 0.3482 0.7010
Ge ×4 at 0.0000 0.0000 0.9207
Ge ×4 at 0.0000 0.5000 0.9206
Ir ×8 at 0.5000 0.7488 0.6494
Volume 152.6 Å³ per formula unit, formation energy -162 kcal/mol

### Co3FeS8
Space group R-3 (No. 148), 36 atoms in the conventional cell
Cell: a = 7.750 Å, c = 9.509 Å
Fe ×3 at 0.6667 0.3333 0.3333
Co ×9 at 0.1667 0.8333 0.3333
S ×18 at 0.9813 0.2372 0.1281
S ×6 at 0.3333 0.6667 0.2764
Volume 164.9 Å³ per formula unit, formation energy -142 kcal/mol

### Zn3Mo2Si4O14
Space group Cc (No. 9), 92 atoms in the conventional cell
Cell: a = 16.634 Å, b = 7.642 Å, c = 9.659 Å, β = 121.90 °
Zn ×4 at 0.1753 0.8619 0.8989
Zn ×4 at 0.8282 0.8972 0.5999
Zn ×4 at 0.9927 0.3953 0.2421
Si ×4 at 0.8117 0.7053 0.2844
Si ×4 at 0.3775 0.1501 0.9014
Si ×4 at 0.6837 0.2110 0.2129
Si ×4 at 0.6205 0.8642 0.1019
Mo ×4 at 0.0032 0.8191 0.2679
Mo ×4 at 0.0022 0.0145 0.9831
O ×4 at 0.0652 0.7663 0.6624
O ×4 at 0.9228 0.0173 0.5842
O ×4 at 0.0536 0.4205 0.9149
O ×4 at 0.0981 0.1584 0.6739
O ×4 at 0.7809 0.2683 0.3780
O ×4 at 0.3899 0.6574 0.8021
O ×4 at 0.2137 0.7322 0.6252
O ×4 at 0.1548 0.4836 0.7398
O ×4 at 0.1000 0.9818 0.4256
O ×4 at 0.7080 0.1858 0.0725
O ×4 at 0.8443 0.5100 0.2688
O ×4 at 0.7983 0.7009 0.4375
O ×4 at 0.9446 0.5979 0.0900
O ×4 at 0.9310 0.7769 0.8326
Volume 260.6 Å³ per formula unit, formation energy -1279 kcal/mol

### PBr2
Space group C2 (No. 5), 6 atoms in the conventional cell
Cell: a = 3.366 Å, b = 8.071 Å, c = 7.121 Å, β = 90.77 °
P ×2 at 0.5000 0.8887 0.0000
Br ×4 at 0.4929 0.0556 0.7554
Volume 96.7 Å³ per formula unit, formation energy -4 kcal/mol